Crystal structures of UTe2 (computed, ±1.9 kJ/mol)

A) P4/nmm, 87.4 Å³ per formula unit, relative energy 18.0 kJ/mol; a = 4.456 Å, c = 8.802 Å; origin choice 2
   U (0.250, 0.250, 0.733): 9 Te at 3.22–3.27 Å, 4 U at 4.46 Å
   Te (0.250, 0.250, 0.367): 5 U at 3.22–3.27 Å
   Te (0.750, 0.250, 0.000): 4 Te at 3.15 Å, 4 U at 3.24 Å

B) Immm, 89.8 Å³ per formula unit, relative energy 0.0 kJ/mol; a = 4.178 Å, b = 6.110 Å, c = 14.072 Å
   U (0.500, 0.500, 0.636): 8 Te at 3.08–3.22 Å, 7 U at 3.84–4.89 Å
   Te (0.500, 0.750, 0.000): 2 Te at 3.05 Å, 4 U at 3.22 Å
   Te (0.500, 0.000, 0.702): 4 U at 3.08–3.19 Å